Crystal structures (computed, machine-learned potential, ±0.05 eV per atom)

### Pd2CuAl
Space group P4/mmm (No. 123), 4 atoms in the conventional cell
Cell: a = 3.053 Å, c = 5.753 Å
Al ×1 at 0.0000 0.0000 0.0000; neighbours 8 Pd at 2.58 Å, 2 Cu at 2.88 Å
Cu ×1 at 0.0000 0.0000 0.5000; neighbours 8 Pd at 2.61 Å, 2 Al at 2.88 Å, 4 Cu at 3.05 Å
Pd ×2 at 0.5000 0.5000 0.2456; neighbours 4 Al at 2.58 Å, 4 Cu at 2.61 Å, 6 Pd at 2.83–3.05 Å
Volume 53.6 Å³ per formula unit, formation energy −2.63 eV per formula unit

### PmCu2Al
Space group Fm-3m (No. 225), 16 atoms in the conventional cell
Cell: a = 6.527 Å
Pm ×4 at 0.0000 0.0000 0.0000; neighbours 8 Cu at 2.83 Å, 6 Al at 3.26 Å, 12 Pm at 4.62 Å
Al ×4 at 0.5000 0.5000 0.5000; neighbours 8 Cu at 2.83 Å, 6 Pm at 3.26 Å
Cu ×8 at 0.2500 0.2500 0.7500; neighbours 4 Al at 2.83 Å, 4 Pm at 2.83 Å, 6 Cu at 3.26 Å
Volume 69.5 Å³ per formula unit, formation energy −1.31 eV per formula unit

### Pr3Cu8Al28
Space group C2/m (No. 12), 78 atoms in the conventional cell
Cell: a = 5.157 Å, b = 13.084 Å, c = 18.834 Å, β = 96.77 °
Pr ×4 at 0.6813 0.0000 0.8353; neighbours 15 Al at 3.16–3.38 Å, 5 Cu at 3.45–3.54 Å
Pr ×2 at 0.5000 0.5000 0.5000; neighbours 14 Al at 3.17–3.33 Å, 6 Cu at 3.40–3.52 Å
Al ×8 at 0.2713 0.1804 0.0521; neighbours 7 Al at 2.67–2.89 Å, 2 Cu at 2.68–2.70 Å, 1 Pr at 3.16 Å
Al ×8 at 0.9475 0.1791 0.3856; neighbours 3 Cu at 2.66–2.88 Å, 6 Al at 2.69–2.86 Å, 1 Pr at 3.17 Å
Al ×8 at 0.6264 0.1786 0.7179; neighbours 3 Cu at 2.63–2.87 Å, 6 Al at 2.69–2.86 Å, 1 Pr at 3.21 Å
Al ×8 at 0.7087 0.3838 0.9042; neighbours 2 Cu at 2.55–2.58 Å, 7 Al at 2.68–2.89 Å, 2 Pr at 3.25–3.27 Å
Al ×8 at 0.3513 0.3876 0.2403; neighbours 3 Cu at 2.57–2.61 Å, 7 Al at 2.67–2.94 Å, 2 Pr at 3.29 Å
Al ×8 at 0.0296 0.3874 0.5726; neighbours 3 Cu at 2.58–2.60 Å, 7 Al at 2.68–2.95 Å, 2 Pr at 3.26 Å
Al ×2 at 0.5000 0.0000 0.0000; neighbours 10 Al at 2.58–2.86 Å, 2 Pr at 3.34 Å
Al ×4 at 0.1607 0.0000 0.3336; neighbours 2 Cu at 2.57 Å, 8 Al at 2.67–2.81 Å, 2 Pr at 3.33–3.38 Å
Al ×2 at 0.0000 0.0000 0.0000; neighbours 10 Al at 2.58–2.86 Å, 2 Pr at 3.34 Å
Cu ×4 at 0.6599 0.0000 0.3337; neighbours 10 Al at 2.57–2.88 Å, 2 Pr at 3.40–3.45 Å
Cu ×8 at 0.5703 0.2480 0.1686; neighbours 8 Al at 2.55–2.70 Å, 2 Cu at 2.58 Å, 2 Pr at 3.49–3.54 Å
Cu ×4 at 0.2500 0.2500 0.5000; neighbours 2 Cu at 2.58 Å, 8 Al at 2.59–2.67 Å, 2 Pr at 3.52 Å
Volume 631.0 Å³ per formula unit, formation energy −9.29 eV per formula unit

### PrCuAl
Space group Cm (No. 8), 18 atoms in the conventional cell
Cell: a = 11.428 Å, b = 4.224 Å, c = 8.441 Å, β = 116.03 °
Pr ×2 at 0.9988 0.0000 0.3000; neighbours 6 Cu at 3.08–3.71 Å, 6 Al at 3.18–3.39 Å, 7 Pr at 3.46–4.99 Å
Pr ×2 at 0.4831 0.5000 0.7001; neighbours 8 Cu at 2.86–4.18 Å, 5 Pr at 3.03–4.99 Å, 6 Al at 3.16–3.31 Å
Pr ×2 at 0.7238 0.5000 0.0509; neighbours 6 Cu at 2.93–4.12 Å, 6 Pr at 3.03–4.22 Å, 6 Al at 3.26–3.43 Å
Al ×2 at 0.2628 0.0000 0.6702; neighbours 5 Cu at 2.50–2.73 Å, 1 Al at 2.87 Å, 5 Pr at 3.21–3.43 Å
Al ×2 at 0.2198 0.5000 0.3498; neighbours 3 Cu at 2.53–2.64 Å, 1 Al at 2.96 Å, 6 Pr at 3.16–3.39 Å
Al ×2 at 0.9908 0.5000 0.0014; neighbours 2 Cu at 2.66 Å, 2 Al at 2.87–2.96 Å, 7 Pr at 3.26–3.28 Å
Cu ×2 at 0.1325 0.5000 0.5922; neighbours 3 Al at 2.50–2.64 Å, 2 Cu at 2.60–2.85 Å, 7 Pr at 3.09–4.12 Å
Cu ×2 at 0.3548 0.0000 0.4375; neighbours 3 Al at 2.53–2.60 Å, 1 Cu at 2.85 Å, 6 Pr at 2.93–3.71 Å
Cu ×2 at 0.3338 0.5000 0.8979; neighbours 1 Cu at 2.60 Å, 4 Al at 2.66–2.73 Å, 7 Pr at 2.86–4.18 Å
Volume 61.0 Å³ per formula unit, formation energy −0.93 eV per formula unit

### PrCu4Al
Space group P-6m2 (No. 187), 6 atoms in the conventional cell
Cell: a = 5.240 Å, c = 4.037 Å
Pr ×1 at 0.3333 0.6667 0.5000; neighbours 15 Cu at 3.03–3.31 Å, 3 Al at 3.03 Å, 2 Pr at 4.04 Å
Al ×1 at 0.6667 0.3333 0.5000; neighbours 9 Cu at 2.53–3.03 Å, 3 Pr at 3.03 Å
Cu ×1 at 0.0000 0.0000 0.5000; neighbours 6 Cu at 2.52 Å, 3 Pr at 3.03 Å, 3 Al at 3.03 Å
Cu ×3 at 0.8344 0.6687 0.0000; neighbours 6 Cu at 2.52–2.64 Å, 2 Al at 2.53 Å, 4 Pr at 3.31 Å
Volume 96.0 Å³ per formula unit, formation energy −1.34 eV per formula unit

### PrCu4Al8
Space group I4/mmm (No. 139), 26 atoms in the conventional cell
Cell: a = 8.818 Å, c = 5.146 Å
Pr ×2 at 0.0000 0.0000 0.0000; neighbours 12 Al at 3.07–3.23 Å, 8 Cu at 3.37 Å
Al ×8 at 0.2208 0.0000 0.5000; neighbours 4 Cu at 2.57 Å, 6 Al at 2.75–2.81 Å, 2 Pr at 3.23 Å
Al ×8 at 0.3482 0.0000 0.0000; neighbours 5 Al at 2.68–2.81 Å, 4 Cu at 2.70 Å, 1 Pr at 3.07 Å
Cu ×8 at 0.2500 0.2500 0.2500; neighbours 8 Al at 2.57–2.70 Å, 2 Cu at 2.57 Å, 2 Pr at 3.37 Å
Volume 200.1 Å³ per formula unit, formation energy −4.32 eV per formula unit